Crystal structures (calculated, ±0.05 eV/atom)

### PtTc2N4O8
Space group P-1 (No. 2), 15 atoms in the conventional cell
Cell: a = 3.656 Å, b = 6.022 Å, c = 8.376 Å, α = 81.59 °, β = 82.42 °, γ = 80.03 °
Tc ×2; neighbours 6 O at 1.83–2.24 Å, 1 N at 2.14 Å
Pt ×1; neighbours 4 N at 2.04–2.21 Å
N ×2; neighbours 1 O at 1.20 Å, 1 Pt at 2.04 Å
N ×2; neighbours 1 O at 1.29 Å, 1 Tc at 2.14 Å, 1 Pt at 2.21 Å
O ×2; neighbours 1 N at 1.29 Å, 1 Tc at 2.02 Å
O ×2; neighbours 1 N at 1.20 Å, 1 Tc at 2.24 Å
O ×2; neighbours 2 Tc at 1.89–1.91 Å
O ×2; neighbours 2 Tc at 1.83 Å
Volume 178.6 Å³ per formula unit, formation energy −0.213 eV/atom

---

### DyPdZn
Space group P-62m (No. 189), 9 atoms in the conventional cell
Cell: a = 7.205 Å, c = 3.846 Å
Dy ×3; neighbours 5 Pd at 2.91–2.93 Å, 6 Zn at 3.14–3.20 Å, 6 Dy at 3.79–3.85 Å
Zn ×3; neighbours 4 Pd at 2.63–2.75 Å, 6 Dy at 3.14–3.20 Å
Pd ×2; neighbours 3 Zn at 2.75 Å, 6 Dy at 2.91 Å
Pd ×1; neighbours 6 Zn at 2.63 Å, 3 Dy at 2.93 Å
Volume 57.6 Å³ per formula unit, formation energy −0.770 eV/atom
Same arrangement of atoms: TbPdZn, LuPdZn, ZrNiGa

---

### SmS2
Space group Pm (No. 6), 6 atoms in the conventional cell
Cell: a = 5.234 Å, b = 5.059 Å, c = 5.300 Å, β = 103.73 °
Sm ×1; neighbours 8 S at 2.74–2.95 Å
Sm ×1; neighbours 8 S at 2.76–3.11 Å
S ×2; neighbours 1 S at 2.10 Å, 4 Sm at 2.94–3.11 Å
S ×1; neighbours 4 Sm at 2.75–2.81 Å
S ×1; neighbours 4 Sm at 2.74–2.85 Å
Volume 68.2 Å³ per formula unit, formation energy −1.871 eV/atom